Li2Sn2S3O12 polymorphs (calculated, machine-learned potential, ±7 meV/atom)

A) P-1, 275.8 Å³ per formula unit, energy above the lowest 12 meV/atom; a = 8.676 Å, b = 9.326 Å, c = 13.640 Å, α = 90.0 °, β = 88.7 °, γ = 89.8 °
   Li: 4 O at 1.83–2.00 Å
   Sn: 5 to 6 O at 2.16–2.89 Å
   S: 4 O at 1.44–1.54 Å
   O: 1 S at 1.44–1.54 Å, 0 to 2 Sn at 2.16–2.89 Å, 0 to 1 Li at 1.83–2.00 Å

B) Pbca, 263.5 Å³ per formula unit, energy above the lowest 0 meV/atom; a = 8.641 Å, b = 27.477 Å, c = 8.878 Å
   Li: 5 O at 1.92–2.43 Å
   Sn: 4 to 6 O at 2.14–2.79 Å
   S: 4 O at 1.44–1.50 Å
   O: 1 S at 1.44–1.50 Å, 0 to 2 Li at 1.92–2.43 Å, 0 to 1 Sn at 2.14–2.79 Å